Crystal structures (computed, ±5 kJ/mol per atom)

### Pt3I8
Space group P4_32_12 (No. 96), 44 atoms in the conventional cell
Cell: a = 11.630 Å, c = 10.604 Å
Pt ×8 at 0.1239 0.6297 0.5054; neighbours 6 I at 2.60–3.15 Å
Pt ×4 at 0.6241 0.6241 0.5000; neighbours 6 I at 2.63–2.69 Å
I ×8 at 0.8557 0.6281 0.5003; neighbours 3 Pt at 2.60–3.12 Å
I ×8 at 0.3935 0.6254 0.4777; neighbours 2 Pt at 2.69–3.15 Å
I ×8 at 0.5962 0.8752 0.9889; neighbours 2 Pt at 2.61–2.63 Å
I ×8 at 0.1458 0.8838 0.9971; neighbours 2 Pt at 2.61–2.63 Å
Volume 358.6 Å³ per formula unit, formation energy −140 kJ/mol

### MgTi3Nb3O12
Space group P1 (No. 1), 19 atoms in the conventional cell
Cell: a = 5.591 Å, b = 5.816 Å, c = 7.527 Å, α = 112.24 °, β = 98.29 °, γ = 105.96 °
Mg ×1 at 0.3365 0.5074 0.3213; neighbours 6 O at 1.90–2.16 Å
Ti ×1 at 0.6553 0.0146 0.6589; neighbours 6 O at 1.88–2.10 Å, 1 Nb at 2.87 Å
Ti ×1 at 0.7051 0.4494 0.1238; neighbours 6 O at 1.78–2.65 Å
Ti ×1 at 0.0155 0.9822 0.0206; neighbours 6 O at 2.01–2.20 Å, 1 Nb at 2.60 Å
Nb ×1 at 0.3256 0.5059 0.8285; neighbours 6 O at 1.93–2.18 Å, 1 Nb at 2.71 Å
Nb ×1 at 0.3218 0.0119 0.3303; neighbours 6 O at 2.03–2.14 Å, 2 Ti at 2.60–2.87 Å
Nb ×1 at 0.9858 0.5358 0.5490; neighbours 6 O at 1.85–2.27 Å, 1 Nb at 2.71 Å
O ×1 at 0.3838 0.6823 0.6390; neighbours 1 Ti at 2.04 Å, 2 Nb at 2.05 Å, 1 Mg at 2.16 Å
O ×1 at 0.0483 0.6675 0.3216; neighbours 1 Ti at 1.98 Å, 1 Mg at 2.07 Å, 2 Nb at 2.13–2.16 Å
O ×1 at 0.4173 0.1931 0.6503; neighbours 1 Ti at 1.91 Å, 2 Nb at 2.06–2.14 Å
O ×1 at 0.7606 0.1651 0.9623; neighbours 3 Ti at 1.78–2.09 Å
O ×1 at 0.0670 0.2069 0.3145; neighbours 1 Mg at 1.95 Å, 1 Ti at 2.03 Å, 2 Nb at 2.07–2.27 Å
O ×1 at 0.9089 0.8233 0.7070; neighbours 1 Nb at 1.85 Å, 2 Ti at 2.10 Å
O ×1 at 0.2723 0.7935 0.0349; neighbours 2 Nb at 1.93–2.03 Å, 1 Ti at 2.05 Å
O ×1 at 0.5950 0.8383 0.3805; neighbours 2 Ti at 1.88–2.65 Å, 1 Mg at 1.90 Å, 1 Nb at 2.11 Å
O ×1 at 0.6100 0.3352 0.3458; neighbours 2 Nb at 2.06–2.12 Å, 1 Mg at 2.07 Å, 1 Ti at 2.10 Å
O ×1 at 0.9479 0.2965 0.6882; neighbours 1 Ti at 1.89 Å, 2 Nb at 2.01 Å
O ×1 at 0.3231 0.3215 0.0323; neighbours 2 Ti at 1.98–2.20 Å, 1 Mg at 2.01 Å, 1 Nb at 2.18 Å
O ×1 at 0.7248 0.6668 0.9929; neighbours 2 Ti at 1.87–2.01 Å, 1 Nb at 2.14 Å
Volume 209.2 Å³ per formula unit, formation energy −5286 kJ/mol

### Y3Fe29
Space group C2/m (No. 12), 64 atoms in the conventional cell
Cell: a = 9.648 Å, b = 8.479 Å, c = 10.515 Å, β = 96.82 °
Y ×2 at 0.0000 0.0000 0.5000; neighbours 20 Fe at 2.99–3.22 Å
Y ×4 at 0.6894 0.5000 0.0975; neighbours 19 Fe at 3.01–3.28 Å, 1 Y at 3.97 Å
Fe ×2 at 0.0000 0.5000 0.0000; neighbours 10 Fe at 2.44–2.61 Å, 2 Y at 3.28 Å
Fe ×4 at 0.7908 0.5000 0.6404; neighbours 13 Fe at 2.39–2.90 Å, 1 Y at 3.01 Å
Fe ×4 at 0.0199 0.5000 0.7546; neighbours 13 Fe at 2.39–2.92 Å, 1 Y at 3.04 Å
Fe ×8 at 0.9077 0.2168 0.6982; neighbours 10 Fe at 2.39–2.69 Å, 2 Y at 2.99–3.06 Å
Fe ×8 at 0.8133 0.3532 0.8763; neighbours 11 Fe at 2.44–3.48 Å, 2 Y at 3.01 Å
Fe ×4 at 0.0000 0.6415 0.5000; neighbours 13 Fe at 2.40–2.92 Å, 1 Y at 3.04 Å
Fe ×4 at 0.7768 0.5000 0.3909; neighbours 10 Fe at 2.43–2.65 Å, 2 Y at 3.03–3.10 Å
Fe ×8 at 0.1538 0.2522 0.6979; neighbours 10 Fe at 2.38–2.62 Å, 2 Y at 3.22–3.25 Å
Fe ×4 at 0.4100 0.5000 0.2084; neighbours 9 Fe at 2.46–2.65 Å, 3 Y at 3.06–3.25 Å
Fe ×8 at 0.0651 0.2506 0.9062; neighbours 9 Fe at 2.44–2.65 Å, 3 Y at 3.07–3.24 Å
Fe ×4 at 0.2500 0.2500 0.5000; neighbours 10 Fe at 2.38–2.59 Å, 2 Y at 3.21 Å
Volume 427.0 Å³ per formula unit, formation energy 33 kJ/mol

### Zn2CuWO6
Space group P1 (No. 1), 10 atoms in the conventional cell
Cell: a = 4.954 Å, b = 5.284 Å, c = 5.334 Å, α = 63.58 °, β = 89.89 °, γ = 63.01 °
Zn ×1 at 0.2850 0.4705 0.8019; neighbours 4 O at 1.94–2.23 Å
Zn ×1 at 0.7410 0.4516 0.3454; neighbours 5 O at 1.95–2.22 Å
Cu ×1 at 0.4951 0.0048 0.4901; neighbours 5 O at 1.91–2.40 Å
W ×1 at 0.9963 0.0092 0.9879; neighbours 6 O at 1.83–2.08 Å
O ×1 at 0.6917 0.1869 0.1814; neighbours 1 W at 1.95 Å, 1 Cu at 2.01 Å, 2 Zn at 2.04–2.23 Å
O ×1 at 0.2304 0.8858 0.7318; neighbours 1 W at 1.93 Å, 1 Zn at 1.94 Å, 1 Cu at 1.95 Å
O ×1 at 0.0088 0.6166 0.1579; neighbours 1 W at 1.83 Å, 1 Zn at 1.95 Å
O ×1 at 0.3426 0.8901 0.2364; neighbours 1 W at 1.84 Å, 1 Cu at 1.98 Å, 1 Zn at 2.06 Å
O ×1 at 0.6034 0.1943 0.6772; neighbours 1 Cu at 1.91 Å, 2 Zn at 1.96–2.04 Å, 1 W at 2.08 Å
O ×1 at 0.9167 0.4461 0.7306; neighbours 1 W at 1.93 Å, 2 Zn at 1.94–2.22 Å, 1 Cu at 2.40 Å
Volume 107.9 Å³ per formula unit, formation energy −1677 kJ/mol

### CaGeS3O12
Space group R3c (No. 161), 102 atoms in the conventional cell
Cell: a = 8.408 Å, c = 21.809 Å
Ca ×6 at 0.3333 0.6667 0.0401; neighbours 6 O at 2.27–2.32 Å
Ge ×6 at 0.3333 0.6667 0.3195; neighbours 6 O at 1.88 Å
S ×18 at 0.2353 0.9303 0.2495; neighbours 4 O at 1.43–1.52 Å
O ×18 at 0.1994 0.0146 0.3003; neighbours 1 S at 1.43 Å, 1 Ca at 2.27 Å
O ×18 at 0.4516 0.2067 0.0336; neighbours 1 S at 1.52 Å, 1 Ge at 1.88 Å
O ×18 at 0.2967 0.3778 0.0571; neighbours 1 S at 1.44 Å, 1 Ca at 2.32 Å
O ×18 at 0.2086 0.7455 0.2673; neighbours 1 S at 1.51 Å, 1 Ge at 1.88 Å
Volume 222.5 Å³ per formula unit, formation energy −3048 kJ/mol

### Na2Ca2Sn2SiS5O24
Space group P1 (No. 1), 108 atoms in the conventional cell
Cell: a = 8.527 Å, b = 8.529 Å, c = 23.048 Å, α = 90.45 °, β = 90.18 °, γ = 119.85 °
Na: neighbours 6 to 7 O at 2.20–3.04 Å
Ca: neighbours 6 to 7 O at 2.18–2.96 Å
Si: neighbours 4 O at 1.56–1.67 Å
Sn: neighbours 6 O at 1.90–2.19 Å
S: neighbours 4 O at 1.43–1.55 Å
O: neighbours 0 to 1 Si at 1.56–1.67 Å, 0 to 2 Ca at 2.18–2.96 Å, 0 to 2 Na at 2.20–3.04 Å, 0 to 1 S at 1.43–1.55 Å, 0 to 1 Sn at 1.90–2.19 Å
Volume 484.6 Å³ per formula unit, formation energy −7242 kJ/mol

### MgTi2P2O9
Space group P2_1/c (No. 14), 56 atoms in the conventional cell
Cell: a = 6.353 Å, b = 7.296 Å, c = 14.136 Å, β = 91.24 °
Mg ×4 at 0.7640 0.0705 0.7712; neighbours 5 O at 1.99–2.49 Å
Ti ×4 at 0.7465 0.6421 0.8787; neighbours 6 O at 1.91–2.15 Å
Ti ×2 at 0.0000 0.0000 0.0000; neighbours 6 O at 1.97–2.12 Å
Ti ×2 at 0.5000 0.5000 0.5000; neighbours 6 O at 2.02–2.07 Å
P ×4 at 0.2507 0.6340 0.9233; neighbours 4 O at 1.49–1.55 Å
P ×4 at 0.7514 0.6241 0.6909; neighbours 4 O at 1.53–1.55 Å
O ×4 at 0.4511 0.3825 0.3719; neighbours 1 P at 1.55 Å, 1 Ti at 2.02 Å, 1 Mg at 2.49 Å
O ×4 at 0.9600 0.6152 0.6365; neighbours 1 P at 1.55 Å, 1 Ti at 2.12 Å, 1 Mg at 2.19 Å
O ×4 at 0.2513 0.6711 0.4669; neighbours 1 P at 1.55 Å, 2 Ti at 2.06–2.09 Å
O ×4 at 0.7572 0.8752 0.9403; neighbours 3 Ti at 1.91–2.07 Å
O ×4 at 0.7490 0.8006 0.7503; neighbours 1 P at 1.54 Å, 1 Mg at 1.99 Å, 1 Ti at 2.15 Å
O ×4 at 0.0612 0.8838 0.3556; neighbours 1 P at 1.53 Å, 1 Ti at 2.04 Å, 1 Mg at 2.15 Å
O ×4 at 0.5691 0.1201 0.6464; neighbours 1 P at 1.53 Å, 1 Ti at 2.04 Å, 1 Mg at 2.16 Å
O ×4 at 0.7432 0.5023 0.9982; neighbours 1 P at 1.49 Å, 1 Ti at 1.97 Å
O ×4 at 0.2551 0.9677 0.7370; neighbours 1 P at 1.53 Å, 1 Ti at 2.07 Å
Volume 163.8 Å³ per formula unit, formation energy −3890 kJ/mol

### Mn6Ni16P7
Space group Fm-3m (No. 225), 116 atoms in the conventional cell
Cell: a = 10.967 Å
Mn ×24 at 0.0000 0.3090 0.5000; neighbours 8 Ni at 2.58–2.78 Å, 4 P at 2.82 Å, 4 Mn at 2.96 Å
Ni ×32 at 0.1656 0.8344 0.8344; neighbours 3 P at 2.24 Å, 6 Ni at 2.51–2.62 Å, 3 Mn at 2.58 Å
Ni ×32 at 0.6167 0.8833 0.8833; neighbours 4 P at 2.22–2.43 Å, 6 Ni at 2.51–2.56 Å, 3 Mn at 2.78 Å
P ×4 at 0.5000 0.0000 0.0000; neighbours 8 Ni at 2.22 Å
P ×24 at 0.7500 0.0000 0.7500; neighbours 8 Ni at 2.24–2.43 Å, 4 Mn at 2.82 Å
Volume 329.8 Å³ per formula unit, formation energy −1436 kJ/mol